## Relaxed crystal structure (calculated, from a machine-learned potential, ±0.7 kcal/mol per atom)

### La7SmMn8O20
Space group P1 (No. 1), 144 atoms in the conventional cell
Cell: a = 11.314 Å, b = 11.671 Å, c = 17.670 Å, α = 70.81 °, β = 71.75 °, γ = 89.92 °
La: neighbours 7 to 8 O at 2.31–3.41 Å
Sm: neighbours 6 to 8 O at 2.24–3.21 Å
Mn: neighbours 4 to 6 O at 1.98–2.42 Å
O: neighbours 2 Mn at 1.98–2.42 Å, 1 to 4 La at 2.31–3.41 Å, 0 to 2 Sm at 2.24–3.21 Å
Volume 519.8 Å³ per formula unit, formation energy -2408 kcal/mol

---

## Crystal structures of LaSmB12 (±2 kcal/mol)

1) Fm-3m, 141.3 Å³ per formula unit, relative energy 0.1 kcal/mol; a = 8.267 Å
   La (0.500, 0.500, 0.500): 24 B at 3.04 Å, 6 Sm at 4.13 Å
   Sm (0.000, 0.000, 0.000): 24 B at 3.04 Å, 6 La at 4.13 Å
   B (0.600, 0.750, 0.250): 5 B at 1.66–1.75 Å, 2 Sm at 3.04 Å, 2 La at 3.04 Å

2) P4/mmm, 141.2 Å³ per formula unit, relative energy 0.0 kcal/mol; a = 4.133 Å, c = 8.266 Å
   La (0.000, 0.000, 0.500): 24 B at 3.04 Å, 4 La at 4.13 Å, 2 Sm at 4.13 Å
   Sm (0.000, 0.000, 0.000): 24 B at 3.03 Å, 4 Sm at 4.13 Å, 2 La at 4.13 Å
   B (0.200, 0.500, 0.249): 5 B at 1.65–1.76 Å, 2 Sm at 3.03 Å, 2 La at 3.04 Å
   B (0.500, 0.500, 0.400): 5 B at 1.66–1.76 Å, 4 La at 3.04 Å
   B (0.500, 0.500, 0.900): 5 B at 1.65–1.75 Å, 4 Sm at 3.04 Å